## Relaxed crystal structures (calculated, ±5 kJ/mol per atom)

RbMgInMo2O8
Space group Cm (No. 8), 26 atoms in the conventional cell
Cell: a = 10.566 Å, b = 6.054 Å, c = 7.885 Å, β = 91.33 °
Rb ×2 at 0.9692 0.0000 0.5264; neighbours 10 O at 2.82–3.72 Å
Mg ×2 at 0.6696 0.0000 0.2562; neighbours 4 O at 1.92–1.94 Å
In ×2 at 0.5006 0.5000 0.9968; neighbours 3 O at 2.41–2.43 Å
Mo ×2 at 0.6562 0.0000 0.7285; neighbours 4 O at 1.76–1.80 Å
Mo ×2 at 0.8458 0.5000 0.2567; neighbours 4 O at 1.72–1.78 Å
O ×4 at 0.5750 0.2398 0.7910; neighbours 1 Mo at 1.76 Å, 1 In at 2.41 Å, 1 Rb at 2.82 Å
O ×2 at 0.8105 0.0000 0.8164; neighbours 1 Mo at 1.76 Å, 1 In at 2.43 Å, 1 Rb at 2.87 Å
O ×4 at 0.7623 0.7418 0.1930; neighbours 1 Mo at 1.78 Å, 1 Mg at 1.92 Å, 1 Rb at 3.72 Å
O ×2 at 0.8653 0.5000 0.4740; neighbours 1 Mo at 1.72 Å, 2 Rb at 3.24 Å
O ×2 at 0.6714 0.0000 0.5021; neighbours 1 Mo at 1.80 Å, 1 Mg at 1.94 Å, 3 Rb at 3.15–3.71 Å
O ×2 at 0.9987 0.5000 0.1672; neighbours 1 Mo at 1.78 Å, 1 Mg at 1.92 Å
Volume 252.1 Å³ per formula unit, formation energy −2606 kJ/mol

---

DyFeO3
Space group Pnma (No. 62), 20 atoms in the conventional cell
Cell: a = 5.596 Å, b = 7.594 Å, c = 5.270 Å
Dy ×4 at 0.9300 0.7500 0.5193; neighbours 9 O at 2.23–3.19 Å
Fe ×4 at 0.0000 0.5000 0.0000; neighbours 6 O at 2.00–2.03 Å
O ×8 at 0.6949 0.5578 0.8087; neighbours 2 Fe at 2.01–2.03 Å, 3 Dy at 2.27–2.68 Å
O ×4 at 0.4591 0.2500 0.6126; neighbours 2 Fe at 2.00 Å, 3 Dy at 2.23–3.19 Å
Volume 56.0 Å³ per formula unit, formation energy −1376 kJ/mol

---

Cd3Ge
Space group I4/mmm (No. 139), 8 atoms in the conventional cell
Cell: a = 4.348 Å, c = 8.742 Å
Cd ×4 at 0.5000 0.0000 0.7500; neighbours 8 Cd at 3.07 Å, 4 Ge at 3.08 Å
Cd ×2 at 0.5000 0.5000 0.0000; neighbours 4 Ge at 3.07 Å, 8 Cd at 3.08 Å
Ge ×2 at 0.0000 0.0000 0.0000; neighbours 12 Cd at 3.07 Å
Volume 82.6 Å³ per formula unit, formation energy 55 kJ/mol